Crystal structures (calculated, machine-learned potential, ±0.05 eV per atom)

Sr3Ru2N4
Space group C2/c (No. 15), 36 atoms in the conventional cell
Cell: a = 11.234 Å, b = 8.920 Å, c = 5.596 Å, β = 93.18 °
Sr ×8 at 0.6202 0.3672 0.5428; neighbours 6 N at 2.60–2.90 Å
Sr ×4 at 0.5000 0.1027 0.2500; neighbours 6 N at 2.60–2.71 Å
Ru ×8 at 0.2949 0.8689 0.0918; neighbours 4 N at 1.94–2.11 Å, 1 Ru at 2.54 Å
N ×8 at 0.6183 0.3239 0.0298; neighbours 2 Ru at 2.04–2.11 Å, 5 Sr at 2.71–2.90 Å
N ×8 at 0.3326 0.9373 0.4164; neighbours 2 Ru at 1.94–2.04 Å, 4 Sr at 2.60–2.77 Å
Volume 140.0 Å³ per formula unit, formation energy -1.98 eV per formula unit

Ru4Te3N2
Space group P2_1/c (No. 14), 36 atoms in the conventional cell
Cell: a = 10.932 Å, b = 8.970 Å, c = 6.353 Å, β = 95.91 °
Te ×4 at 0.7629 0.8378 0.8417; neighbours 5 Ru at 2.57–2.98 Å
Te ×4 at 0.4373 0.6764 0.5288; neighbours 7 Ru at 2.75–3.53 Å
Te ×4 at 0.0810 0.8157 0.0682; neighbours 5 Ru at 2.69–2.86 Å
Ru ×4 at 0.7622 0.1126 0.5779; neighbours 2 N at 2.01 Å, 1 Ru at 2.71 Å, 5 Te at 2.73–3.53 Å
Ru ×4 at 0.7340 0.5632 0.7297; neighbours 2 N at 1.88–1.91 Å, 4 Te at 2.57–3.51 Å, 1 Ru at 2.71 Å
Ru ×4 at 0.5449 0.9376 0.6799; neighbours 2 N at 1.97 Å, 1 Ru at 2.64 Å, 4 Te at 2.65–2.82 Å
Ru ×4 at 0.9680 0.5653 0.1779; neighbours 2 N at 1.96–1.99 Å, 4 Te at 2.69–2.86 Å, 1 Ru at 2.70 Å
N ×4 at 0.3774 0.0028 0.5741; neighbours 4 Ru at 1.91–2.01 Å
N ×4 at 0.1262 0.4915 0.0900; neighbours 4 Ru at 1.88–2.02 Å
Volume 154.9 Å³ per formula unit, formation energy 2.67 eV per formula unit

Crystal structure (±5 kJ/mol per atom)

### ZnRuN2
Space group Pna2_1 (No. 33), 16 atoms in the conventional cell
Cell: a = 5.612 Å, b = 6.414 Å, c = 5.320 Å
Zn ×4 at 0.5786 0.3793 0.0031
Ru ×4 at 0.5541 0.8687 0.0001
N ×4 at 0.5857 0.8791 0.3608
N ×4 at 0.6152 0.3704 0.3861
Volume 47.9 Å³ per formula unit, formation energy 161 kJ/mol